# Relaxed crystal structures (computed, ±5 kJ/mol per atom)

### Cu6TaNbS8
Space group P-4m2 (No. 115), 16 atoms in the conventional cell
Cell: a = 7.744 Å, c = 5.476 Å
Ta ×1 at 0.0000 0.0000 0.5000; neighbours 4 S at 2.31 Å, 6 Cu at 2.74 Å
Nb ×1 at 0.5000 0.5000 0.5000; neighbours 4 S at 2.31 Å, 6 Cu at 2.73 Å
Cu ×4 at 0.7494 0.2506 0.5000; neighbours 4 S at 2.35 Å, 1 Nb at 2.73 Å, 1 Ta at 2.74 Å
Cu ×1 at 0.5000 0.5000 0.0000; neighbours 4 S at 2.35 Å, 2 Nb at 2.74 Å
Cu ×1 at 0.0000 0.0000 0.0000; neighbours 4 S at 2.35 Å, 2 Ta at 2.74 Å
S ×4 at 0.0000 0.7567 0.2569; neighbours 1 Ta at 2.31 Å, 3 Cu at 2.35 Å
S ×4 at 0.5000 0.2565 0.2564; neighbours 1 Nb at 2.31 Å, 3 Cu at 2.35 Å
Volume 328.4 Å³ per formula unit, formation energy −1087 kJ/mol

---

### K2LiS2O4F2
Space group P1 (No. 1), 11 atoms in the conventional cell
Cell: a = 4.543 Å, b = 6.575 Å, c = 7.264 Å, α = 96.75 °, β = 94.13 °, γ = 107.69 °
K ×1 at 0.0362 0.3127 0.6630; neighbours 3 F at 2.59–2.89 Å, 4 O at 2.75–3.43 Å
K ×1 at 0.3041 0.8199 0.4305; neighbours 2 F at 2.60–2.72 Å, 6 O at 2.71–3.28 Å
Li ×1 at 0.4009 0.9996 0.9057; neighbours 1 F at 1.73 Å, 2 O at 1.90–1.93 Å
S ×1 at 0.7591 0.7057 0.8080; neighbours 2 O at 1.50 Å
S ×1 at 0.9770 0.1376 0.1760; neighbours 2 O at 1.46 Å, 1 F at 1.68 Å
O ×1 at 0.8703 0.0286 0.3348; neighbours 1 S at 1.46 Å, 3 K at 2.71–2.81 Å
O ×1 at 0.7575 0.6416 0.6021; neighbours 1 S at 1.50 Å, 4 K at 2.85–3.43 Å
O ×1 at 0.4428 0.7164 0.8525; neighbours 1 S at 1.52 Å, 1 Li at 1.93 Å, 2 K at 2.85–3.28 Å
O ×1 at 0.2690 0.1030 0.1297; neighbours 1 S at 1.47 Å, 1 Li at 1.90 Å, 1 K at 3.06 Å
F ×1 at 0.4611 0.1303 0.7112; neighbours 1 Li at 1.73 Å, 3 K at 2.59 Å
F ×1 at 0.1145 0.3942 0.2847; neighbours 1 S at 1.68 Å, 2 K at 2.72–2.89 Å
Volume 203.9 Å³ per formula unit, formation energy −2067 kJ/mol

---

### RbSb
Space group Fm-3m (No. 225), 8 atoms in the conventional cell
Cell: a = 7.405 Å
Rb ×4 at 0.5000 0.5000 0.5000; neighbours 6 Sb at 3.70 Å, 12 Rb at 5.24 Å
Sb ×4 at 0.0000 0.0000 0.0000; neighbours 6 Rb at 3.70 Å
Volume 101.5 Å³ per formula unit, formation energy 57 kJ/mol